## Crystal structures (calculated, machine-learned potential, ±0.7 kcal/mol per atom)

### Sn2P2O7
Space group P-1 (No. 2), 44 atoms in the conventional cell
Cell: a = 5.251 Å, b = 11.402 Å, c = 11.532 Å, α = 100.89 °, β = 99.02 °, γ = 98.53 °
Sn ×2 at 0.2651 0.5004 0.1402; neighbours 4 O at 2.10–2.82 Å
Sn ×2 at 0.8260 0.1515 0.0246; neighbours 3 O at 2.12–2.21 Å
Sn ×2 at 0.2338 0.3657 0.4687; neighbours 3 O at 2.14–2.15 Å
Sn ×2 at 0.6911 0.9442 0.3730; neighbours 3 O at 2.11–2.14 Å
P ×2 at 0.8218 0.2829 0.6495; neighbours 4 O at 1.51–1.61 Å
P ×2 at 0.7983 0.7330 0.1469; neighbours 4 O at 1.51–1.61 Å
P ×2 at 0.3112 0.6746 0.7424; neighbours 4 O at 1.51–1.61 Å
P ×2 at 0.7166 0.8857 0.7427; neighbours 4 O at 1.50–1.61 Å
O ×2 at 0.5748 0.1931 0.5857; neighbours 1 P at 1.51 Å, 1 Sn at 2.11 Å
O ×2 at 0.4361 0.8150 0.7544; neighbours 2 P at 1.61 Å
O ×2 at 0.3336 0.1665 0.7986; neighbours 1 P at 1.51 Å, 1 Sn at 2.11 Å
O ×2 at 0.8900 0.9167 0.8674; neighbours 1 P at 1.52 Å, 1 Sn at 2.12 Å
O ×2 at 0.8310 0.8076 0.6515; neighbours 1 P at 1.50 Å, 1 Sn at 2.14 Å
O ×2 at 0.3450 0.9997 0.2937; neighbours 1 P at 1.51 Å, 1 Sn at 2.14 Å
O ×2 at 0.1528 0.2547 0.9775; neighbours 1 P at 1.52 Å, 1 Sn at 2.13 Å
O ×2 at 0.0470 0.2686 0.5839; neighbours 1 P at 1.51 Å, 1 Sn at 2.14 Å
O ×2 at 0.3403 0.3928 0.8530; neighbours 1 P at 1.51 Å, 1 Sn at 2.22 Å
O ×2 at 0.7695 0.4115 0.6798; neighbours 1 P at 1.52 Å, 1 Sn at 2.18 Å
O ×2 at 0.8421 0.3736 0.3844; neighbours 1 P at 1.51 Å, 1 Sn at 2.15 Å
O ×2 at 0.5390 0.6095 0.7639; neighbours 1 P at 1.51 Å, 1 Sn at 2.10 Å
O ×2 at 0.1409 0.6809 0.8380; neighbours 1 P at 1.52 Å, 2 Sn at 2.21–2.82 Å
O ×2 at 0.9093 0.2483 0.7768; neighbours 2 P at 1.61 Å
Volume 164.6 Å³ per formula unit, formation energy −551 kcal/mol

### SnPO4
Space group Cc (No. 9), 72 atoms in the conventional cell
Cell: a = 7.794 Å, b = 14.691 Å, c = 9.336 Å, β = 95.90 °
Sn ×4 at 0.8457 0.8789 0.6019; neighbours 4 O at 1.98–2.10 Å
Sn ×4 at 0.2704 0.7400 0.5389; neighbours 4 O at 2.07–2.93 Å
Sn ×4 at 0.9053 0.5326 0.5426; neighbours 6 O at 1.96–2.31 Å
P ×4 at 0.5048 0.8551 0.3433; neighbours 4 O at 1.52–1.54 Å
P ×4 at 0.9980 0.9407 0.9535; neighbours 4 O at 1.52–1.55 Å
P ×4 at 0.4882 0.8902 0.7387; neighbours 4 O at 1.51–1.59 Å
O ×4 at 0.4480 0.5654 0.2925; neighbours 1 P at 1.52 Å, 1 Sn at 2.04 Å
O ×4 at 0.4272 0.7618 0.3671; neighbours 1 P at 1.52 Å, 1 Sn at 2.14 Å
O ×4 at 0.3804 0.6118 0.5442; neighbours 1 P at 1.52 Å, 1 Sn at 2.07 Å
O ×4 at 0.1243 0.5548 0.1576; neighbours 1 P at 1.59 Å, 2 Sn at 2.09–2.31 Å
O ×4 at 0.9856 0.7078 0.1905; neighbours 1 P at 1.51 Å, 1 Sn at 2.22 Å
O ×4 at 0.3237 0.9445 0.6908; neighbours 1 P at 1.54 Å, 1 Sn at 2.04 Å
O ×4 at 0.6939 0.8619 0.4040; neighbours 1 P at 1.53 Å, 1 Sn at 2.10 Å
O ×4 at 0.5355 0.8973 0.9016; neighbours 1 P at 1.53 Å, 2 Sn at 2.02–2.93 Å
O ×4 at 0.9971 0.6285 0.6795; neighbours 1 P at 1.54 Å, 1 Sn at 1.99 Å
O ×4 at 0.3905 0.9259 0.4095; neighbours 1 P at 1.54 Å, 1 Sn at 2.00 Å
O ×4 at 0.6853 0.5938 0.4873; neighbours 1 P at 1.55 Å, 1 Sn at 1.96 Å
O ×4 at 0.4960 0.5419 0.9972; neighbours 1 P at 1.54 Å, 1 Sn at 1.98 Å
Volume 88.6 Å³ per formula unit, formation energy −290 kcal/mol

### Sn4P2O9
Space group P-1 (No. 2), 30 atoms in the conventional cell
Cell: a = 7.322 Å, b = 7.783 Å, c = 10.452 Å, α = 69.43 °, β = 76.92 °, γ = 64.98 °
Sn ×2 at 0.4256 0.7878 0.0828; neighbours 3 O at 2.07–2.26 Å
Sn ×2 at 0.9626 0.7452 0.0783; neighbours 3 O at 2.05–2.12 Å
Sn ×2 at 0.3109 0.4419 0.3595; neighbours 3 O at 2.08–2.20 Å
Sn ×2 at 0.8812 0.9111 0.4199; neighbours 3 O at 2.07–2.11 Å
P ×2 at 0.4514 0.9935 0.3196; neighbours 4 O at 1.52–1.55 Å
P ×2 at 0.8072 0.3929 0.2002; neighbours 4 O at 1.51–1.57 Å
O ×2 at 0.8178 0.4268 0.0452; neighbours 1 P at 1.54 Å, 1 Sn at 2.12 Å
O ×2 at 0.3817 0.2201 0.2686; neighbours 1 P at 1.54 Å, 1 Sn at 2.08 Å
O ×2 at 0.3690 0.9244 0.2337; neighbours 1 P at 1.52 Å, 1 Sn at 2.07 Å
O ×2 at 0.9301 0.4938 0.2257; neighbours 1 P at 1.53 Å, 1 Sn at 2.09 Å
O ×2 at 0.8798 0.1762 0.2790; neighbours 1 P at 1.51 Å, 1 Sn at 2.07 Å
O ×2 at 0.6850 0.8998 0.3070; neighbours 1 P at 1.54 Å, 1 Sn at 2.10 Å
O ×2 at 0.3721 0.9228 0.4713; neighbours 1 P at 1.55 Å, 1 Sn at 2.11 Å
O ×2 at 0.5789 0.5034 0.2432; neighbours 1 P at 1.57 Å, 2 Sn at 2.20–2.26 Å
O ×2 at 0.1952 0.6857 0.1861; neighbours 3 Sn at 2.05–2.13 Å
Volume 251.6 Å³ per formula unit, formation energy −683 kcal/mol

### SnP3O9
Space group P2_1 (No. 4), 52 atoms in the conventional cell
Cell: a = 8.738 Å, b = 8.526 Å, c = 9.922 Å, β = 91.59 °
Sn ×2 at 0.1110 0.6629 0.5877; neighbours 6 O at 2.32–2.70 Å
Sn ×2 at 0.3726 0.8503 0.1023; neighbours 6 O at 2.00–2.04 Å
P ×2 at 0.0818 0.7851 0.9119; neighbours 4 O at 1.47–1.60 Å
P ×2 at 0.0833 0.0441 0.7186; neighbours 4 O at 1.46–1.63 Å
P ×2 at 0.2175 0.2009 0.1692; neighbours 4 O at 1.46–1.60 Å
P ×2 at 0.2943 0.3059 0.7283; neighbours 4 O at 1.46–1.61 Å
P ×2 at 0.4339 0.4748 0.1433; neighbours 4 O at 1.49–1.57 Å
P ×2 at 0.4332 0.6772 0.3814; neighbours 4 O at 1.46–1.62 Å
O ×2 at 0.0396 0.9516 0.8544; neighbours 2 P at 1.57–1.62 Å
O ×2 at 0.0492 0.6402 0.3201; neighbours 1 P at 1.46 Å, 1 Sn at 2.70 Å
O ×2 at 0.1520 0.8133 0.0509; neighbours 1 P at 1.51 Å, 1 Sn at 2.00 Å
O ×2 at 0.1529 0.9330 0.6224; neighbours 1 P at 1.49 Å, 1 Sn at 2.36 Å
O ×2 at 0.0816 0.2100 0.0588; neighbours 2 P at 1.60 Å
O ×2 at 0.1794 0.4127 0.6709; neighbours 1 P at 1.46 Å, 1 Sn at 2.36 Å
O ×2 at 0.1616 0.1919 0.3063; neighbours 1 P at 1.46 Å, 1 Sn at 2.64 Å
O ×2 at 0.1667 0.6877 0.8169; neighbours 1 P at 1.47 Å, 1 Sn at 2.32 Å
O ×2 at 0.2223 0.1503 0.7838; neighbours 2 P at 1.57–1.63 Å
O ×2 at 0.2906 0.3685 0.1400; neighbours 2 P at 1.55–1.59 Å
O ×2 at 0.3377 0.7885 0.2946; neighbours 1 P at 1.52 Å, 1 Sn at 2.01 Å
O ×2 at 0.4011 0.3639 0.8414; neighbours 1 P at 1.52 Å, 1 Sn at 2.04 Å
O ×2 at 0.3314 0.0816 0.1209; neighbours 1 P at 1.51 Å, 1 Sn at 2.01 Å
O ×2 at 0.3990 0.2455 0.6081; neighbours 2 P at 1.58–1.61 Å
O ×2 at 0.3988 0.6180 0.0618; neighbours 1 P at 1.49 Å, 1 Sn at 2.03 Å
O ×2 at 0.3759 0.6393 0.5146; neighbours 1 P at 1.46 Å, 1 Sn at 2.45 Å
O ×2 at 0.4305 0.8856 0.9065; neighbours 1 P at 1.50 Å, 1 Sn at 2.04 Å
O ×2 at 0.4603 0.5177 0.2959; neighbours 2 P at 1.57–1.62 Å
Volume 184.7 Å³ per formula unit, formation energy −678 kcal/mol

### TiSnP2O8
Space group P2_1/m (No. 11), 24 atoms in the conventional cell
Cell: a = 4.927 Å, b = 6.205 Å, c = 10.391 Å, β = 99.71 °
Ti ×2 at 0.3410 0.2500 0.2974; neighbours 6 O at 1.85–2.02 Å
Sn ×2 at 0.7814 0.7500 0.1793; neighbours 6 O at 2.11–2.83 Å
P ×2 at 0.3793 0.7500 0.3994; neighbours 4 O at 1.51–1.55 Å
P ×2 at 0.6986 0.2500 0.1218; neighbours 4 O at 1.48–1.56 Å
O ×2 at 0.5976 0.2500 0.4497; neighbours 1 P at 1.55 Å, 1 Ti at 1.85 Å
O ×2 at 0.6665 0.7500 0.3664; neighbours 1 P at 1.51 Å, 1 Sn at 2.11 Å
O ×4 at 0.2183 0.9548 0.3463; neighbours 1 P at 1.55 Å, 1 Ti at 2.02 Å, 1 Sn at 2.83 Å
O ×4 at 0.5597 0.0670 0.1911; neighbours 1 P at 1.56 Å, 1 Ti at 2.02 Å, 1 Sn at 2.26 Å
O ×2 at 0.0093 0.2500 0.1720; neighbours 1 P at 1.53 Å, 1 Ti at 1.91 Å
O ×2 at 0.3642 0.7500 0.0224; neighbours 1 P at 1.48 Å, 1 Sn at 2.40 Å
Volume 156.6 Å³ per formula unit, formation energy −690 kcal/mol

### Ti3Sn2VP6O24
Space group R3 (No. 146), 108 atoms in the conventional cell
Cell: a = 8.286 Å, c = 23.196 Å
Ti ×3 at 0.0000 0.0000 0.6461; neighbours 6 O at 1.91–1.92 Å
Ti ×3 at 0.3333 0.6667 0.5197; neighbours 6 O at 1.89–1.98 Å
Ti ×3 at 0.0000 0.0000 0.3448; neighbours 6 O at 1.84–2.11 Å
V ×3 at 0.6667 0.3333 0.4870; neighbours 6 O at 2.05–2.17 Å
Sn ×3 at 0.6667 0.3333 0.3557; neighbours 3 O at 2.19 Å
Sn ×3 at 0.0000 0.0000 0.4842; neighbours 3 O at 2.24 Å
P ×9 at 0.3744 0.0444 0.5820; neighbours 4 O at 1.50–1.57 Å
P ×9 at 0.3263 0.3799 0.4163; neighbours 4 O at 1.51–1.56 Å
O ×9 at 0.8726 0.3663 0.6380; neighbours 1 P at 1.57 Å, 1 Ti at 1.84 Å
O ×9 at 0.3984 0.8782 0.5660; neighbours 1 P at 1.53 Å, 1 Ti at 1.89 Å
O ×9 at 0.4279 0.1843 0.5346; neighbours 1 P at 1.50 Å, 1 V at 2.05 Å
O ×9 at 0.1708 0.9688 0.5989; neighbours 1 P at 1.53 Å, 1 Ti at 1.91 Å
O ×9 at 0.2741 0.4508 0.4692; neighbours 1 P at 1.51 Å, 1 Ti at 1.98 Å
O ×9 at 0.5221 0.4021 0.4220; neighbours 1 P at 1.54 Å, 1 V at 2.17 Å, 1 Sn at 2.19 Å
O ×9 at 0.1819 0.1686 0.4108; neighbours 1 P at 1.56 Å, 1 Ti at 2.11 Å, 1 Sn at 2.24 Å
O ×9 at 0.5306 0.8475 0.3607; neighbours 1 P at 1.51 Å, 1 Ti at 1.92 Å
Volume 459.7 Å³ per formula unit, formation energy −2171 kcal/mol

### ZnTiSnP3O12
Space group R3c (No. 161), 108 atoms in the conventional cell
Cell: a = 8.632 Å, c = 20.678 Å
Ti ×6 at 0.6667 0.3333 0.4765; neighbours 6 O at 1.97–2.07 Å
Zn ×6 at 0.6667 0.3333 0.3370; neighbours 6 O at 2.13–2.21 Å
Sn ×6 at 0.6667 0.3333 0.6893; neighbours 6 O at 1.98–2.06 Å
P ×18 at 0.7032 0.7019 0.7488; neighbours 4 O at 1.50–1.56 Å
O ×18 at 0.8681 0.5354 0.6441; neighbours 1 P at 1.52 Å, 1 Sn at 1.98 Å
O ×18 at 0.5166 0.6810 0.7421; neighbours 1 P at 1.53 Å, 1 Ti at 2.07 Å, 1 Zn at 2.13 Å
O ×18 at 0.6797 0.5119 0.7579; neighbours 1 P at 1.56 Å, 1 Sn at 2.06 Å, 1 Zn at 2.21 Å
O ×18 at 0.1413 0.6805 0.8560; neighbours 1 P at 1.50 Å, 1 Ti at 1.97 Å
Volume 222.4 Å³ per formula unit, formation energy −1027 kcal/mol

### SnV5P6O24
Space group P1 (No. 1), 36 atoms in the conventional cell
Cell: a = 8.399 Å, b = 8.416 Å, c = 8.477 Å, α = 60.78 °, β = 60.86 °, γ = 61.03 °
V ×1 at 0.0027 0.0025 0.0028; neighbours 6 O at 2.12–2.21 Å, 1 V at 2.85 Å
V ×1 at 0.3537 0.3580 0.3584; neighbours 6 O at 1.92–2.06 Å
V ×1 at 0.4995 0.4997 0.4994; neighbours 6 O at 2.06–2.12 Å
V ×1 at 0.1417 0.1420 0.1406; neighbours 6 O at 1.92–2.04 Å, 1 V at 2.85 Å
V ×1 at 0.6449 0.6399 0.6413; neighbours 6 O at 1.92–2.08 Å
Sn ×1 at 0.8557 0.8579 0.8570; neighbours 6 O at 1.96–2.07 Å
P ×1 at 0.7469 0.0483 0.4541; neighbours 4 O at 1.50–1.55 Å
P ×1 at 0.0489 0.4549 0.7480; neighbours 4 O at 1.50–1.56 Å
P ×1 at 0.4541 0.7467 0.0492; neighbours 4 O at 1.49–1.56 Å
P ×1 at 0.5393 0.2534 0.9544; neighbours 4 O at 1.49–1.57 Å
P ×1 at 0.9536 0.5390 0.2511; neighbours 4 O at 1.50–1.56 Å
P ×1 at 0.2532 0.9541 0.5400; neighbours 4 O at 1.49–1.57 Å
O ×1 at 0.8926 0.5039 0.6767; neighbours 1 P at 1.50 Å, 1 V at 1.92 Å
O ×1 at 0.5044 0.6818 0.8906; neighbours 1 P at 1.49 Å, 1 V at 1.97 Å
O ×1 at 0.6803 0.8897 0.4995; neighbours 1 P at 1.50 Å, 1 V at 1.93 Å
O ×1 at 0.9058 0.0657 0.2579; neighbours 1 P at 1.54 Å, 2 V at 2.00–2.15 Å
O ×1 at 0.8150 0.0131 0.6083; neighbours 1 P at 1.52 Å, 1 Sn at 1.96 Å
O ×1 at 0.5881 0.2485 0.4418; neighbours 1 P at 1.55 Å, 2 V at 2.05–2.10 Å
O ×1 at 0.0645 0.2577 0.9037; neighbours 1 P at 1.53 Å, 2 V at 2.04–2.12 Å
O ×1 at 0.2499 0.4447 0.5895; neighbours 1 P at 1.56 Å, 2 V at 2.06 Å
O ×1 at 0.3882 0.1814 0.9899; neighbours 1 P at 1.50 Å, 1 V at 1.92 Å
O ×1 at 0.4408 0.5858 0.2489; neighbours 1 P at 1.56 Å, 2 V at 2.01–2.11 Å
O ×1 at 0.7432 0.0964 0.9351; neighbours 1 P at 1.57 Å, 1 Sn at 2.05 Å, 1 V at 2.19 Å
O ×1 at 0.9961 0.3886 0.1768; neighbours 1 P at 1.50 Å, 1 V at 1.92 Å
O ×1 at 0.0137 0.6085 0.8172; neighbours 1 P at 1.52 Å, 1 Sn at 1.96 Å
O ×1 at 0.2564 0.9042 0.0679; neighbours 1 P at 1.53 Å, 2 V at 2.02–2.13 Å
O ×1 at 0.5574 0.4117 0.7520; neighbours 1 P at 1.57 Å, 2 V at 2.01–2.12 Å
O ×1 at 0.6069 0.8152 0.0209; neighbours 1 P at 1.52 Å, 1 Sn at 1.96 Å
O ×1 at 0.7506 0.5531 0.4080; neighbours 1 P at 1.56 Å, 2 V at 2.06–2.08 Å
O ×1 at 0.9370 0.7424 0.0953; neighbours 1 P at 1.56 Å, 1 Sn at 2.07 Å, 1 V at 2.19 Å
O ×1 at 0.4112 0.7514 0.5573; neighbours 1 P at 1.56 Å, 2 V at 2.04–2.10 Å
O ×1 at 0.1812 0.9948 0.3896; neighbours 1 P at 1.49 Å, 1 V at 1.96 Å
O ×1 at 0.0959 0.9366 0.7428; neighbours 1 P at 1.57 Å, 1 Sn at 2.05 Å, 1 V at 2.21 Å
O ×1 at 0.3227 0.1081 0.5024; neighbours 1 P at 1.51 Å, 1 V at 1.92 Å
O ×1 at 0.4989 0.3210 0.1075; neighbours 1 P at 1.49 Å, 1 V at 1.97 Å
O ×1 at 0.1052 0.4990 0.3238; neighbours 1 P at 1.50 Å, 1 V at 1.93 Å
Volume 432.2 Å³ per formula unit, formation energy −2072 kcal/mol